Median bond lengths in relaxed crystals (computed, from a machine-learned potential)

- Zr–Br: neighbours 5, average length, median 2.78 Å, average length, middle 80% 2.73–2.80 Å, crystals 6, example Rb8BeZr6Br20
- Zr–Br: neighbours 6, average length, median 2.63 Å, average length, middle 80% 2.61–2.68 Å, crystals 8, example Hg3ZrS2Br6

* * *

- H–Cl: neighbours 1, average length, median 1.30 Å, average length, middle 80% 1.28–1.36 Å, crystals 29, example CuH2N2Cl4

* * *

| bond | neighbours | average length, median (Å) | average length, middle 80% (Å) | crystals | example |
| --- | --- | --- | --- | --- | --- |
| Sb–Br | 3 | 2.53 | 2.52–2.53 | 5 | C6Sb2N3Br9 |
| Sb–Br | 6 | 2.76 | 2.61–2.78 | 41 | Rb2HgSbBr6 |

* * *

{"bond": "Ge–I", "neighbours": "3", "average length, median (Å)": "2.82", "average length, middle 80% (Å)": "2.75–2.83", "crystals": "6", "example": "CsGeI3"}
{"bond": "Ge–I", "neighbours": "6", "average length, median (Å)": "2.98", "average length, middle 80% (Å)": "2.74–2.99", "crystals": "6", "example": "UGeI6"}